Crystal structure (computed, ±0.05 eV per atom)

### TiAuAl
Space group P6_3/mmc (No. 194), 6 atoms in the conventional cell
Cell: a = 4.388 Å, c = 5.797 Å
Ti ×2 at 0.0000 0.0000 0.0000; neighbours 2 Ti at 2.90 Å, 6 Au at 2.92 Å, 6 Al at 2.92 Å
Al ×2 at 0.3333 0.6667 0.2500; neighbours 5 Au at 2.53–2.90 Å, 6 Ti at 2.92 Å
Au ×2 at 0.3333 0.6667 0.7500; neighbours 5 Al at 2.53–2.90 Å, 6 Ti at 2.92 Å
Volume 48.3 Å³ per formula unit, formation energy -1.57 eV per formula unit
Same arrangement of atoms: LiRhIn, TiPtGa, LiPtGa